PdF2 with fluorides of the alkali metals (computed, machine-learned potential, ±0.04 eV)

element  reaction              energy per formula unit of product (eV)
Na       NaF + PdF2 -> NaPdF3  -0.29
K        KF + PdF2 -> KPdF3    -0.33
Rb       RbF + PdF2 -> RbPdF3  -0.59
Cs       CsF + PdF2 -> CsPdF3  -0.66

PtF4 with fluorides of the alkali metals (±0.07 eV)

element  reaction                energy per formula unit of product (eV)
Li       2 LiF + PtF4 = Li2PtF6  -1.28
Na       2 NaF + PtF4 = Na2PtF6  -1.79
K        2 KF + PtF4 = K2PtF6    -2.55
Rb       2 RbF + PtF4 = Rb2PtF6  -2.88
Cs       2 CsF + PtF4 = Cs2PtF6  -3.09

Cs2S with sulfides of group 13 (±0.09 eV)

| element | reaction | reaction energy per formula unit formed (eV) | change in volume (%) |
| --- | --- | --- | --- |
| B | B2S3 + Cs2S -> 2 CsBS2 | -0.73 | 20.7 |
| Ga | Ga2S3 + Cs2S -> 2 CsGaS2 | -1.10 | 8.1 |
| In | In2S3 + Cs2S -> 2 CsInS2 | -1.08 | 6.5 |